Polymorphs of Li6V5SbO12 (computed, machine-learned potential, ±7 meV/atom)

A) C2, 238.4 Å³ per formula unit, relative energy 0 meV/atom; a = 5.193 Å, b = 8.995 Å, c = 10.352 Å, β = 99.6 °
   Li: 4 O at 1.86–2.02 Å
   V: 6 O at 2.03–2.09 Å
   Sb: 6 O at 1.97 Å
   O: 1 to 3 Li at 1.86–2.02 Å, 2 to 3 V at 2.03–2.09 Å, 0 to 1 Sb at 1.97 Å

B) C2/c, 238.4 Å³ per formula unit, relative energy 0 meV/atom; a = 5.192 Å, b = 8.994 Å, c = 20.489 Å, β = 94.9 °
   Li: 4 O at 1.86–2.02 Å
   V: 6 O at 2.03–2.09 Å
   Sb: 6 O at 1.97 Å
   O: 1 to 3 Li at 1.86–2.02 Å, 2 to 3 V at 2.03–2.09 Å, 0 to 1 Sb at 1.97 Å

* * *

Li4Z2V3Sb3O16, Z = Mn, Fe, Co and Ni, space group Cm (No. 8) (±0.03 eV per atom)

- Li4Mn2V3Sb3O16: a 10.491 Å, b 6.038 Å, c 9.830 Å, β 90.1 °, volume per formula unit 311.3 Å³, Z–O distance 2.03 Å, formation energy −59.81 eV per formula unit
- Li4Fe2V3Sb3O16: a 10.444 Å, b 6.025 Å, c 9.733 Å, β 90.7 °, volume per formula unit 306.2 Å³, Z–O distance 2.02 Å, formation energy −56.75 eV per formula unit
- Li4Co2V3Sb3O16: a 10.458 Å, b 6.004 Å, c 9.667 Å, β 90.6 °, volume per formula unit 303.5 Å³, Z–O distance 1.99 Å, formation energy −55.93 eV per formula unit
- Li4Ni2V3Sb3O16: a 10.449 Å, b 5.984 Å, c 9.594 Å, β 91.1 °, volume per formula unit 299.9 Å³, Z–O distance 2.00 Å, formation energy −55.64 eV per formula unit

* * *

Polymorphs of MgVSb4O12 (±7 meV/atom)

1) P1, 214.8 Å³ per formula unit, energy above the lowest 101 meV/atom
   Mg: 6 O at 1.96–2.56 Å
   V: 6 O at 1.91–2.16 Å
   Sb: 6 O at 1.92–2.19 Å
   O: 0 to 1 V at 1.91–2.16 Å, 2 Sb at 1.92–2.19 Å, 0 to 1 Mg at 1.96–2.56 Å
2) P1, 204.4 Å³ per formula unit, energy above the lowest 0 meV/atom
   Mg: 6 O at 2.04–2.26 Å
   V: 6 O at 1.80–2.14 Å
   Sb: 4 to 6 O at 1.91–2.30 Å
   O: 0 to 1 V at 1.80–2.14 Å, 1 to 3 Sb at 1.91–2.30 Å, 0 to 1 Mg at 2.04–2.26 Å
3) P1, 208.2 Å³ per formula unit, energy above the lowest 79 meV/atom
   Mg: 6 O at 1.99–2.25 Å
   V: 6 O at 2.07–2.12 Å
   Sb: 6 O at 1.89–2.10 Å
   O: 0 to 1 Mg at 1.99–2.25 Å, 2 Sb at 1.89–2.10 Å, 0 to 1 V at 2.07–2.12 Å